## Relaxed crystal structures (computed, ±0.7 kcal/mol per atom)

### SiO2
Space group Pnnn (No. 48), 24 atoms in the conventional cell, origin choice 2
Cell: a = 4.459 Å, b = 8.093 Å, c = 9.412 Å
Si ×8 at 0.9521 0.9174 0.8488; neighbours 4 O at 1.59–1.66 Å, 1 Si at 2.59 Å
O ×4 at 0.2500 0.9644 0.2500; neighbours 2 Si at 1.61 Å
O ×4 at 0.2500 0.8993 0.7500; neighbours 2 Si at 1.63 Å
O ×4 at 0.2500 0.2500 0.1157; neighbours 2 Si at 1.66 Å
O ×4 at 0.0000 0.0000 0.0000; neighbours 2 Si at 1.59 Å
Volume 42.5 Å³ per formula unit, formation energy -202 kcal/mol

### Si2O5
Space group Ima2 (No. 46), 28 atoms in the conventional cell
Cell: a = 12.522 Å, b = 6.091 Å, c = 4.986 Å
Si ×8 at 0.1154 0.6052 0.4517; neighbours 4 O at 1.60–1.64 Å
O ×4 at 0.5000 0.0000 0.9962; neighbours 2 Si at 1.60 Å
O ×8 at 0.1322 0.6893 0.1499; neighbours 2 Si at 1.60 Å
O ×8 at 0.1927 0.3964 0.5247; neighbours 1 O at 1.44 Å, 1 Si at 1.64 Å
Volume 95.1 Å³ per formula unit, formation energy -389 kcal/mol

### SiO2
Space group R-3 (No. 148), 108 atoms in the conventional cell
Cell: a = 17.816 Å, c = 6.566 Å
Si ×18 at 0.9931 0.4023 0.8279; neighbours 5 O at 1.63–1.82 Å, 1 Si at 2.57 Å
Si ×18 at 0.0348 0.5835 0.7941; neighbours 4 O at 1.58–1.75 Å, 1 Si at 2.57 Å
O ×18 at 0.1567 0.8130 0.6237; neighbours 2 Si at 1.60–1.63 Å
O ×18 at 0.9864 0.2573 0.0482; neighbours 2 Si at 1.58–1.71 Å
O ×18 at 0.9145 0.3959 0.9932; neighbours 2 Si at 1.60–1.73 Å
O ×18 at 0.9674 0.7147 0.5976; neighbours 3 Si at 1.73–1.82 Å
Volume 50.1 Å³ per formula unit, formation energy -195 kcal/mol